Solid-state reactions, energies at 0 K (computed)

Li2Se + Na2Te ⟶ Li2Te + Na2Se   27 ± 17 kJ/mol
2 RbF + ZnI2 ⟶ 2 RbI + ZnF2   -107 ± 5 kJ/mol